Crystal structures of PuRuB4 (calculated, from a machine-learned potential, ±0.9 kcal/mol)

A) Cmmm, 60.6 Å³ per formula unit, relative energy 0.1 kcal/mol
   Pu: 14 B at 2.63–2.74 Å, 4 Ru at 2.98–3.12 Å, 5 Pu at 3.52–3.79 Å
   B: 3 B at 1.74–1.86 Å, 2 Ru at 2.32 Å, 4 Pu at 2.72–2.74 Å
   B: 3 B at 1.82–1.86 Å, 2 Ru at 2.26 Å, 4 Pu at 2.73 Å
   B: 3 B at 1.72–1.74 Å, 4 Ru at 2.38 Å, 2 Pu at 2.63 Å
   Ru: 10 B at 2.26–2.38 Å, 3 Ru at 2.69–3.52 Å, 4 Pu at 2.98–3.12 Å

B) Pbam, 60.6 Å³ per formula unit, relative energy 0.0 kcal/mol
   Pu: 14 B at 2.63–2.76 Å, 4 Ru at 2.98–3.12 Å, 5 Pu at 3.53–3.78 Å
   B: 3 B at 1.80–1.87 Å, 2 Ru at 2.25 Å, 4 Pu at 2.72–2.75 Å
   B: 3 B at 1.75–1.84 Å, 2 Ru at 2.33 Å, 4 Pu at 2.73 Å
   B: 3 B at 1.72–1.75 Å, 4 Ru at 2.37 Å, 2 Pu at 2.63 Å
   B: 3 B at 1.75–1.87 Å, 2 Ru at 2.32 Å, 4 Pu at 2.70–2.76 Å
   Ru: 10 B at 2.25–2.38 Å, 3 Ru at 2.69–3.53 Å, 4 Pu at 2.98–3.12 Å


Crystal structures of PuSb (±0.3 kcal/mol)

a) Pm-3m, 52.6 Å³ per formula unit, energy above the lowest 6.3 kcal/mol
   Pu: 8 Sb at 3.25 Å, 6 Pu at 3.75 Å
   Sb: 8 Pu at 3.25 Å

b) P4/mmm, 52.2 Å³ per formula unit, energy above the lowest 4.4 kcal/mol
   Pu: 8 Sb at 3.26 Å, 6 Pu at 3.29–3.98 Å
   Sb: 8 Pu at 3.26 Å, 2 Sb at 3.29 Å

c) Fm-3m, 60.3 Å³ per formula unit, energy above the lowest 0.0 kcal/mol
   Pu: 6 Sb at 3.11 Å, 12 Pu at 4.40 Å
   Sb: 6 Pu at 3.11 Å


Crystal structures of PuSb3 (±7 meV/atom)

1) I4/mmm, 101.3 Å³ per formula unit, relative energy 0 meV/atom
   Pu: 12 Sb at 3.11–3.42 Å, 4 Pu at 4.40 Å
   Sb: 4 Sb at 3.11 Å, 4 Pu at 3.42 Å
   Sb: 4 Pu at 3.11 Å
2) P6_3/mmc, 102.3 Å³ per formula unit, relative energy 30 meV/atom
   Pu: 12 Sb at 3.20–3.38 Å
   Sb: 4 Sb at 3.08–3.33 Å, 4 Pu at 3.20–3.38 Å